## Relaxed crystal structures (computed, machine-learned potential, ±0.05 eV per atom)

### NaNdF4
Space group P-6 (No. 174), 18 atoms in the conventional cell
Cell: a = 6.080 Å, c = 7.299 Å
Na ×2 at 0.6667 0.3333 0.7977
Na ×1 at 0.0000 0.0000 0.0000
Nd ×2 at 0.3333 0.6667 0.2450
Nd ×1 at 0.0000 0.0000 0.5000
F ×3 at 0.5773 0.6397 0.5000
F ×3 at 0.5650 0.6092 0.0000
F ×6 at 0.7445 0.0189 0.2603
Volume 77.9 Å³ per formula unit, formation energy −23.59 eV per formula unit

### Li6Co6O5F11
Space group P1 (No. 1), 28 atoms in the conventional cell
Cell: a = 5.817 Å, b = 5.905 Å, c = 9.595 Å, α = 82.52 °, β = 81.64 °, γ = 60.81 °
Li ×1 at 0.0765 0.5335 0.1222
Li ×1 at 0.6468 0.1938 0.5660
Li ×1 at 0.9969 0.5082 0.4999
Li ×1 at 0.2937 0.8307 0.6384
Li ×1 at 0.7487 0.3277 0.8126
Li ×1 at 0.8588 0.9983 0.0451
Co ×1 at 0.5115 0.0136 0.3163
Co ×1 at 0.4011 0.9167 0.0587
Co ×1 at 0.2757 0.3064 0.8205
Co ×1 at 0.0625 0.0134 0.3131
Co ×1 at 0.5192 0.5565 0.2967
Co ×1 at 0.7655 0.8141 0.8075
O ×1 at 0.2183 0.7532 0.1759
O ×1 at 0.2389 0.1770 0.1843
O ×1 at 0.6803 0.7561 0.1747
O ×1 at 0.5647 0.0909 0.9384
O ×1 at 0.3404 0.8500 0.4313
F ×1 at 0.7205 0.1994 0.2094
F ×1 at 0.8327 0.8688 0.4311
F ×1 at 0.3603 0.3444 0.4236
F ×1 at 0.4668 0.4733 0.6905
F ×1 at 0.9304 0.0130 0.6888
F ×1 at 0.4602 0.0139 0.6796
F ×1 at 0.0661 0.6207 0.9323
F ×1 at 0.9600 0.4862 0.6984
F ×1 at 0.8348 0.3445 0.4219
F ×1 at 0.0939 0.1075 0.9432
F ×1 at 0.5749 0.6382 0.9297
Volume 284.0 Å³ per formula unit, formation energy −62.69 eV per formula unit

### W4PO14
Space group P2_12_12_1 (No. 19), 76 atoms in the conventional cell
Cell: a = 5.278 Å, b = 6.537 Å, c = 29.656 Å
P ×4 at 0.2308 0.7864 0.2137
W ×4 at 0.7603 0.9340 0.3719
W ×4 at 0.7566 0.5901 0.4740
W ×4 at 0.2477 0.7424 0.9253
W ×4 at 0.2446 0.4069 0.8219
O ×4 at 0.4531 0.6136 0.1013
O ×4 at 0.0237 0.2334 0.1621
O ×4 at 0.0479 0.0623 0.3906
O ×4 at 0.7576 0.7552 0.4202
O ×4 at 0.2424 0.5920 0.1848
O ×4 at 0.7433 0.5813 0.0263
O ×4 at 0.0271 0.2211 0.8455
O ×4 at 0.9702 0.8845 0.2094
O ×4 at 0.4661 0.4438 0.4523
O ×4 at 0.9645 0.3905 0.4442
O ×4 at 0.9414 0.5682 0.7998
O ×4 at 0.0460 0.7234 0.4960
O ×4 at 0.2459 0.5738 0.8708
O ×4 at 0.7289 0.2250 0.2373
Volume 255.8 Å³ per formula unit, formation energy −42.75 eV per formula unit

### SrH10C3P3NO9
Space group P2_1/c (No. 14), 108 atoms in the conventional cell
Cell: a = 8.062 Å, b = 13.779 Å, c = 10.930 Å, β = 119.37 °
Sr ×4 at 0.4327 0.6497 0.9208
P ×4 at 0.6367 0.6407 0.6822
P ×4 at 0.2151 0.4577 0.7429
P ×4 at 0.8451 0.3257 0.8837
H ×4 at 0.9616 0.6094 0.7433
H ×4 at 0.8034 0.5869 0.5633
H ×4 at 0.9669 0.3410 0.6873
H ×4 at 0.9109 0.4228 0.5483
H ×4 at 0.0299 0.4730 0.9128
H ×4 at 0.7904 0.4969 0.8677
H ×4 at 0.7038 0.4410 0.6326
H ×4 at 0.1429 0.2959 0.0209
H ×4 at 0.3398 0.3193 0.7498
H ×4 at 0.3702 0.5656 0.6251
C ×4 at 0.8258 0.5767 0.6692
C ×4 at 0.9684 0.4173 0.6614
C ×4 at 0.8828 0.4507 0.8467
N ×4 at 0.8361 0.4697 0.6986
O ×4 at 0.6230 0.7390 0.6202
O ×4 at 0.4592 0.5750 0.5861
O ×4 at 0.6698 0.6409 0.8302
O ×4 at 0.3071 0.4606 0.8998
O ×4 at 0.3032 0.3778 0.6894
O ×4 at 0.2265 0.5531 0.6801
O ×4 at 0.7009 0.2827 0.7474
O ×4 at 0.8063 0.3334 0.0039
O ×4 at 0.0403 0.2715 0.9313
Volume 264.5 Å³ per formula unit, formation energy −36.77 eV per formula unit

### LiNiPO4
Space group P1 (No. 1), 28 atoms in the conventional cell
Cell: a = 5.225 Å, b = 7.526 Å, c = 8.331 Å, α = 101.43 °, β = 92.21 °, γ = 98.92 °
Li ×1 at 0.5696 0.9843 0.1359
Li ×1 at 0.8448 0.0252 0.8734
Li ×1 at 0.5633 0.5877 0.2932
Li ×1 at 0.9875 0.5585 0.6573
Ni ×1 at 0.5301 0.1933 0.5999
Ni ×1 at 0.0121 0.3721 0.0979
Ni ×1 at 0.0284 0.8376 0.3986
Ni ×1 at 0.4165 0.6250 0.9096
P ×1 at 0.5273 0.7791 0.5844
P ×1 at 0.9875 0.1924 0.4164
P ×1 at 0.9812 0.7099 0.0351
P ×1 at 0.4352 0.2870 0.9669
O ×1 at 0.6050 0.9782 0.6798
O ×1 at 0.7926 0.0219 0.3298
O ×1 at 0.3664 0.7591 0.4220
O ×1 at 0.8557 0.3158 0.5460
O ×1 at 0.2468 0.8305 0.0613
O ×1 at 0.6574 0.2029 0.0320
O ×1 at 0.7638 0.8024 0.9764
O ×1 at 0.1718 0.1660 0.9532
O ×1 at 0.7801 0.7029 0.5354
O ×1 at 0.1830 0.0993 0.5050
O ×1 at 0.9106 0.6384 0.1945
O ×1 at 0.4960 0.3560 0.8086
O ×1 at 0.3649 0.6650 0.6881
O ×1 at 0.1227 0.3046 0.3040
O ×1 at 0.0078 0.5353 0.9066
O ×1 at 0.4079 0.4694 0.0888
Volume 79.1 Å³ per formula unit, formation energy −15.59 eV per formula unit

### NiH4C2N2S4
Space group P2_1/c (No. 14), 52 atoms in the conventional cell
Cell: a = 7.064 Å, b = 12.720 Å, c = 10.883 Å, β = 129.57 °
Ni ×4 at 0.8384 0.8701 0.9758
H ×4 at 0.3417 0.7678 0.9820
H ×4 at 0.2847 0.5126 0.9609
H ×4 at 0.2532 0.0841 0.5589
H ×4 at 0.6161 0.1422 0.1199
C ×4 at 0.5135 0.5274 0.2015
C ×4 at 0.8600 0.2410 0.7549
S ×4 at 0.9875 0.8704 0.2265
S ×4 at 0.9428 0.2756 0.9361
S ×4 at 0.6005 0.0112 0.8820
S ×4 at 0.3249 0.3641 0.7772
N ×4 at 0.6556 0.9803 0.4346
N ×4 at 0.7018 0.2927 0.6218
Volume 188.4 Å³ per formula unit, formation energy −1.58 eV per formula unit